Crystal structure (calculated, ±3 kJ/mol per atom)

DyCrO3
Space group Pnma (No. 62), 20 atoms in the conventional cell
Cell: a = 5.525 Å, b = 7.526 Å, c = 5.236 Å
Dy ×4; neighbours 9 O at 2.23–3.13 Å
Cr ×4; neighbours 6 O at 1.97–1.99 Å
O ×8; neighbours 2 Cr at 1.99 Å, 3 Dy at 2.27–2.64 Å
O ×4; neighbours 2 Cr at 1.97 Å, 3 Dy at 2.23–3.13 Å
Volume 54.4 Å³ per formula unit, formation energy -1539 kJ/mol